## Crystal structures (calculated, from a machine-learned potential, ±5 kJ/mol per atom)

PmSmIr2
Space group Fm-3m (No. 225), 16 atoms in the conventional cell
Cell: a = 6.915 Å
Pm ×4 at 0.5000 0.5000 0.5000
Sm ×4 at 0.5000 0.0000 0.5000
Ir ×8 at 0.2500 0.7500 0.7500
Volume 82.7 Å³ per formula unit, formation energy -243 kJ/mol

---

V3Br
Space group Imm2 (No. 44), 8 atoms in the conventional cell
Cell: a = 3.112 Å, b = 8.216 Å, c = 4.620 Å
V ×4 at 0.5000 0.7491 0.0258
V ×2 at 0.5000 0.5000 0.5080
Br ×2 at 0.0000 0.5000 0.9404
Volume 59.1 Å³ per formula unit, formation energy 157 kJ/mol